# Relaxed crystal structures (calculated, from a machine-learned potential, ±0.05 eV/atom)

InBi2N3
Space group C2/c (No. 15), 48 atoms in the conventional cell
Cell: a = 6.099 Å, b = 10.986 Å, c = 13.065 Å, β = 90.62 °
In ×8 at 0.7762 0.4949 0.3406
Bi ×8 at 0.2605 0.1818 0.1116
Bi ×8 at 0.2876 0.3564 0.3796
N ×4 at 0.0000 0.3856 0.2500
N ×8 at 0.3802 0.1661 0.3915
N ×8 at 0.1809 0.1367 0.9526
N ×4 at 0.5000 0.4321 0.2500
Volume 109.4 Å³ per formula unit, formation energy 0.682 eV/atom

---

ZrTi2H4
Space group Fd-3m (No. 227), 56 atoms in the conventional cell, origin choice 2
Cell: a = 8.095 Å
Zr ×8 at 0.1250 0.6250 0.1250
Ti ×16 at 0.7500 0.7500 0.0000
H ×32 at 0.5191 0.0191 0.7309
Volume 66.3 Å³ per formula unit, formation energy -0.484 eV/atom

---

Ni6Fe7O16
Space group C2/m (No. 12), 58 atoms in the conventional cell
Cell: a = 10.177 Å, b = 5.921 Å, c = 10.083 Å, β = 109.26 °
Fe ×2 at 0.0000 0.0000 0.0000
Fe ×4 at 0.6877 0.0000 0.0723
Fe ×8 at 0.5049 0.7579 0.7481
Ni ×4 at 0.7490 0.0000 0.7520
Ni ×2 at 0.5000 0.5000 0.5000
Ni ×4 at 0.7500 0.7500 0.5000
Ni ×2 at 0.5000 0.0000 0.5000
O ×4 at 0.1144 0.0000 0.8697
O ×4 at 0.8772 0.0000 0.6266
O ×8 at 0.6201 0.7574 0.6235
O ×8 at 0.3830 0.2647 0.8716
O ×4 at 0.3801 0.0000 0.6267
O ×4 at 0.6209 0.0000 0.8708
Volume 286.8 Å³ per formula unit, formation energy -1.485 eV/atom